# Relaxed crystal structures (computed, from a machine-learned potential, ±0.7 kcal/mol per atom)

### Eu2BiSbO6
Space group Fm-3m (No. 225), 40 atoms in the conventional cell
Cell: a = 8.414 Å
Eu ×8 at 0.2500 0.2500 0.2500
Bi ×4 at 0.0000 0.0000 0.0000
Sb ×4 at 0.5000 0.5000 0.5000
O ×24 at 0.2668 0.5000 0.5000
Volume 148.9 Å³ per formula unit, formation energy -498 kcal/mol
Same arrangement of atoms: Sr2PrTaO6, Rb2LiYI6, Ba2TmRuO6, Ba2ErUO6

### MgAu4Se4Cl4O12
Space group P1 (No. 1), 25 atoms in the conventional cell
Cell: a = 4.112 Å, b = 10.118 Å, c = 10.613 Å, α = 96.62 °, β = 91.06 °, γ = 100.36 °
Mg ×1 at 0.1476 0.2092 0.1287
Au ×1 at 0.0858 0.1995 0.4778
Au ×1 at 0.0234 0.9658 0.9855
Au ×1 at 0.9266 0.7871 0.5242
Au ×1 at 0.0026 0.4995 0.0021
Se ×1 at 0.8212 0.3847 0.2674
Se ×1 at 0.2282 0.9423 0.2885
Se ×1 at 0.8011 0.0393 0.7116
Se ×1 at 0.2043 0.6474 0.7621
Cl ×1 at 0.2260 0.6411 0.4261
Cl ×1 at 0.7979 0.3432 0.5828
Cl ×1 at 0.1929 0.3095 0.9143
Cl ×1 at 0.7846 0.6706 0.1027
O ×1 at 0.6421 0.2537 0.1596
O ×1 at 0.6265 0.9065 0.6034
O ×1 at 0.1062 0.2962 0.3244
O ×1 at 0.0564 0.9698 0.7980
O ×1 at 0.1366 0.1083 0.6267
O ×1 at 0.0181 0.0140 0.1787
O ×1 at 0.3893 0.0858 0.3858
O ×1 at 0.8767 0.6953 0.6765
O ×1 at 0.1304 0.4448 0.1701
O ×1 at 0.8892 0.8823 0.3680
O ×1 at 0.3389 0.7685 0.8746
O ×1 at 0.8805 0.5430 0.8355
Volume 431.1 Å³ per formula unit, formation energy -397 kcal/mol

### C11F7
Space group C2/m (No. 12), 72 atoms in the conventional cell
Cell: a = 8.833 Å, b = 7.646 Å, c = 13.088 Å, β = 100.45 °
C ×8 at 0.0519 0.1561 0.9664
C ×4 at 0.6062 0.5000 0.9312
C ×4 at 0.7125 0.5000 0.8622
C ×4 at 0.8033 0.5000 0.8033
C ×4 at 0.9107 0.5000 0.7350
C ×8 at 0.9655 0.6561 0.7001
C ×8 at 0.0716 0.6574 0.6344
C ×4 at 0.1257 0.5000 0.6023
F ×8 at 0.1008 0.3076 0.9346
F ×8 at 0.9149 0.8076 0.7304
F ×8 at 0.1216 0.8069 0.6013
F ×4 at 0.2278 0.5000 0.5398
Volume 217.3 Å³ per formula unit, formation energy -228 kcal/mol

### LiAg2TaNbO6
Space group Amm2 (No. 38), 22 atoms in the conventional cell
Cell: a = 7.999 Å, b = 5.667 Å, c = 5.676 Å
Li ×2 at 0.5000 0.0000 0.9330
Ta ×2 at 0.0000 0.0000 0.5033
Nb ×2 at 0.5000 0.0000 0.4453
Ag ×4 at 0.8002 0.0000 0.0176
O ×4 at 0.5000 0.7462 0.6940
O ×4 at 0.0000 0.7592 0.7543
O ×4 at 0.7537 0.0000 0.4680
Volume 128.7 Å³ per formula unit, formation energy -503 kcal/mol